# Crystal structure (computed, machine-learned potential, ±3 kJ/mol per atom)

NaAl3Fe6S2O38
Space group P1 (No. 1), 50 atoms in the conventional cell
Cell: a = 8.446 Å, b = 8.450 Å, c = 11.607 Å, α = 75.93 °, β = 76.89 °, γ = 60.07 °
Na ×1 at 0.8949 0.1878 0.0049; neighbours 7 O at 2.20–2.85 Å
Al ×1 at 0.8947 0.8136 0.5051; neighbours 6 O at 1.89 Å
Al ×1 at 0.2298 0.1491 0.4951; neighbours 6 O at 1.89–1.91 Å
Al ×1 at 0.5623 0.4809 0.5008; neighbours 6 O at 1.89 Å
Fe ×1 at 0.8951 0.1480 0.5010; neighbours 6 O at 1.87 Å
Fe ×1 at 0.5619 0.8141 0.5013; neighbours 6 O at 1.86 Å
Fe ×1 at 0.2288 0.4812 0.5012; neighbours 6 O at 1.87 Å
Fe ×1 at 0.2291 0.8140 0.5011; neighbours 6 O at 1.86 Å
Fe ×1 at 0.5619 0.1478 0.5014; neighbours 6 O at 1.86 Å
Fe ×1 at 0.8951 0.4814 0.5008; neighbours 6 O at 1.87 Å
S ×1 at 0.1543 0.3307 0.1248; neighbours 4 O at 1.45–1.49 Å
S ×1 at 0.7179 0.6408 0.8748; neighbours 4 O at 1.44–1.50 Å
O ×1 at 0.6619 0.6935 0.9974; neighbours 1 S at 1.50 Å
O ×1 at 0.2602 0.3799 0.0134; neighbours 1 S at 1.49 Å
O ×1 at 0.2758 0.1983 0.2113; neighbours 1 S at 1.45 Å
O ×1 at 0.0489 0.5189 0.1604; neighbours 1 S at 1.49 Å
O ×1 at 0.0329 0.2725 0.0991; neighbours 1 S at 1.45 Å, 1 Na at 2.20 Å
O ×1 at 0.5358 0.7699 0.8302; neighbours 1 S at 1.49 Å
O ×1 at 0.7639 0.4497 0.8794; neighbours 1 S at 1.45 Å, 1 Na at 2.23 Å
O ×1 at 0.8601 0.6863 0.8082; neighbours 1 S at 1.44 Å
O ×1 at 0.3595 0.9397 0.4160; neighbours 2 Fe at 1.86 Å, 1 Al at 1.89 Å
O ×1 at 0.3592 0.2817 0.4156; neighbours 2 Fe at 1.87 Å, 1 Al at 1.89 Å
O ×1 at 0.0171 0.2820 0.4155; neighbours 2 Fe at 1.87 Å, 1 Al at 1.89 Å
O ×1 at 0.7657 0.0206 0.5865; neighbours 2 Fe at 1.87 Å, 1 Al at 1.89 Å
O ×1 at 0.7655 0.6807 0.5861; neighbours 2 Fe at 1.87 Å, 1 Al at 1.89 Å
O ×1 at 0.1062 0.6808 0.5860; neighbours 2 Fe at 1.86 Å, 1 Al at 1.89 Å
O ×1 at 0.6879 0.9463 0.4181; neighbours 2 Fe at 1.87 Å, 1 Al at 1.90 Å
O ×1 at 0.0233 0.6108 0.4181; neighbours 2 Fe at 1.87 Å, 1 Al at 1.90 Å
O ×1 at 0.0232 0.9460 0.4179; neighbours 2 Fe at 1.87 Å, 1 Al at 1.90 Å
O ×1 at 0.4357 0.0169 0.5835; neighbours 2 Fe at 1.86 Å, 1 Al at 1.91 Å
O ×1 at 0.1010 0.3513 0.5832; neighbours 2 Fe at 1.87 Å, 1 Al at 1.91 Å
O ×1 at 0.1010 0.0168 0.5836; neighbours 2 Fe at 1.87 Å, 1 Al at 1.91 Å
O ×1 at 0.6909 0.2761 0.4164; neighbours 2 Fe at 1.87 Å, 1 Al at 1.90 Å
O ×1 at 0.6908 0.6137 0.4166; neighbours 2 Fe at 1.87 Å, 1 Al at 1.90 Å
O ×1 at 0.3535 0.6136 0.4166; neighbours 2 Fe at 1.87 Å, 1 Al at 1.90 Å
O ×1 at 0.4337 0.6857 0.5853; neighbours 2 Fe at 1.87 Å, 1 Al at 1.90 Å
O ×1 at 0.4335 0.3487 0.5853; neighbours 2 Fe at 1.87 Å, 1 Al at 1.89 Å
O ×1 at 0.7707 0.3486 0.5854; neighbours 2 Fe at 1.87 Å, 1 Al at 1.90 Å
O ×1 at 0.4820 0.4576 0.1693; neighbours 1 O at 1.20 Å
O ×1 at 0.6829 0.8841 0.1755; neighbours 1 O at 1.20 Å
O ×1 at 0.2766 0.8529 0.1601; neighbours 1 O at 1.21 Å
O ×1 at 0.1966 0.7252 0.8237; neighbours 1 O at 1.20 Å
O ×1 at 0.2590 0.2044 0.8175; neighbours 1 O at 1.20 Å
O ×1 at 0.6267 0.1524 0.8334; neighbours 1 O at 1.20 Å
O ×1 at 0.6017 0.3035 0.1575; neighbours 1 O at 1.20 Å, 1 Na at 2.58 Å
O ×1 at 0.7676 0.9344 0.0904; neighbours 1 O at 1.20 Å, 1 Na at 2.74 Å
O ×1 at 0.1294 0.8677 0.1532; neighbours 1 O at 1.21 Å, 1 Na at 2.85 Å
O ×1 at 0.1349 0.7808 0.9184; neighbours 1 O at 1.20 Å
O ×1 at 0.1708 0.1222 0.8382; neighbours 1 O at 1.20 Å, 1 Na at 2.58 Å
O ×1 at 0.7882 0.0967 0.8353; neighbours 1 O at 1.20 Å, 1 Na at 2.74 Å
Volume 690.8 Å³ per formula unit, formation energy -5256 kJ/mol